## Crystal structures of MgC8N6 (computed, from a machine-learned potential, ±7 meV/atom)

A) P31m, 248.0 Å³ per formula unit, relative energy 30 meV/atom; a = 12.987 Å, c = 5.094 Å
   Mg: 6 N at 2.15–2.16 Å
   C: 1 to 3 C at 1.40 Å, 0 to 1 N at 1.16 Å
   N: 1 C at 1.16 Å, 1 Mg at 2.15–2.16 Å

B) Pmna, 209.0 Å³ per formula unit, relative energy 0 meV/atom; a = 7.525 Å, b = 5.303 Å, c = 10.478 Å
   Mg: 6 N at 2.14–2.18 Å
   C: 0 to 1 N at 1.16 Å, 1 to 3 C at 1.40 Å
   N: 1 C at 1.16 Å, 1 Mg at 2.14–2.18 Å

## Crystal structures of MgCO6

a) P-1, 118.4 Å³ per formula unit, relative energy 0 meV/atom; a = 5.179 Å, b = 8.678 Å, c = 10.539 Å, α = 90.9 °, β = 90.8 °, γ = 91.5 °
   Mg: 5 O at 1.95–2.17 Å
   C: 3 O at 1.25–1.31 Å
   O: 0 to 1 O at 1.21 Å, 0 to 1 C at 1.25–1.31 Å, 0 to 2 Mg at 1.95–2.17 Å

b) P1, 128.3 Å³ per formula unit, relative energy 1 meV/atom; a = 5.177 Å, b = 9.737 Å, c = 10.461 Å, α = 103.2 °, β = 90.0 °, γ = 90.9 °
   Mg: 5 O at 1.95–2.15 Å
   C: 3 O at 1.25–1.31 Å
   O: 0 to 1 O at 1.20 Å, 0 to 1 C at 1.25–1.31 Å, 0 to 2 Mg at 1.95–2.15 Å